Crystal structures (calculated, machine-learned potential, ±5 kJ/mol per atom)

Li3Eu
Space group Fm-3m (No. 225), 16 atoms in the conventional cell
Cell: a = 7.737 Å
Li ×8 at 0.2500 0.7500 0.2500; neighbours 4 Eu at 3.35 Å
Li ×4 at 0.0000 0.0000 0.0000; neighbours 6 Eu at 3.87 Å
Eu ×4 at 0.5000 0.0000 0.0000; neighbours 14 Li at 3.35–3.87 Å
Volume 115.8 Å³ per formula unit, formation energy 35 kJ/mol

LiEuMo2O8
Space group P2/c (No. 13), 24 atoms in the conventional cell
Cell: a = 4.977 Å, b = 5.809 Å, c = 10.820 Å, β = 111.51 °
Li ×2 at 0.5000 0.7860 0.7500; neighbours 4 O at 2.05–2.07 Å
Eu ×2 at 0.0000 0.2822 0.7500; neighbours 8 O at 2.23–2.70 Å
Mo ×4 at 0.7657 0.8144 0.5246; neighbours 6 O at 1.75–2.36 Å
O ×4 at 0.6281 0.8934 0.0955; neighbours 2 Mo at 1.97–2.08 Å, 1 Eu at 2.23 Å
O ×4 at 0.8015 0.3746 0.9047; neighbours 1 Mo at 1.76 Å, 1 Eu at 2.30 Å
O ×4 at 0.8736 0.9271 0.8803; neighbours 2 Mo at 1.83–2.36 Å, 1 Li at 2.05 Å, 1 Eu at 2.70 Å
O ×4 at 0.7142 0.6283 0.6412; neighbours 1 Mo at 1.75 Å, 1 Li at 2.07 Å, 1 Eu at 2.49 Å
Volume 145.5 Å³ per formula unit, formation energy -2823 kJ/mol

LiEuO2
Space group Pnma (No. 62), 16 atoms in the conventional cell
Cell: a = 11.359 Å, b = 3.446 Å, c = 5.293 Å
Li ×4 at 0.5648 0.7500 0.4059; neighbours 4 O at 1.89–2.19 Å
Eu ×4 at 0.8597 0.7500 0.4563; neighbours 6 O at 2.25–2.43 Å
O ×4 at 0.5270 0.7500 0.7562; neighbours 3 Li at 1.90–2.19 Å, 3 Eu at 2.40–2.43 Å
O ×4 at 0.7015 0.7500 0.2015; neighbours 1 Li at 1.89 Å, 3 Eu at 2.25–2.27 Å
Volume 51.8 Å³ per formula unit, formation energy -1128 kJ/mol

LiEu3O4
Space group Pnma (No. 62), 32 atoms in the conventional cell
Cell: a = 11.448 Å, b = 3.457 Å, c = 11.489 Å
Li ×4 at 0.3470 0.7500 0.9091; neighbours 4 O at 1.86–2.03 Å
Eu ×4 at 0.1411 0.7500 0.2046; neighbours 6 O at 2.27–2.36 Å
Eu ×4 at 0.0982 0.7500 0.6146; neighbours 7 O at 2.51–3.28 Å
Eu ×4 at 0.3649 0.7500 0.4259; neighbours 7 O at 2.60–2.69 Å
O ×4 at 0.2563 0.7500 0.0439; neighbours 1 Li at 1.86 Å, 5 Eu at 2.27–2.60 Å
O ×4 at 0.0616 0.7500 0.3910; neighbours 2 Li at 2.03 Å, 4 Eu at 2.33–2.60 Å
O ×4 at 0.4739 0.7500 0.6282; neighbours 6 Eu at 2.34–3.28 Å
O ×4 at 0.2404 0.7500 0.7803; neighbours 1 Li at 1.92 Å, 5 Eu at 2.36–2.69 Å
Volume 113.7 Å³ per formula unit, formation energy -2335 kJ/mol

LiEuO3
Space group Pm-3m (No. 221), 5 atoms in the conventional cell
Cell: a = 3.670 Å
Li ×1 at 0.5000 0.5000 0.5000; neighbours 6 O at 1.84 Å
Eu ×1 at 0.0000 0.0000 0.0000; neighbours 12 O at 2.60 Å
O ×3 at 0.5000 0.5000 0.0000; neighbours 2 Li at 1.84 Å, 4 Eu at 2.60 Å
Volume 49.4 Å³ per formula unit, formation energy -886 kJ/mol

Li2Eu5O8
Space group C2/m (No. 12), 30 atoms in the conventional cell
Cell: a = 13.304 Å, b = 3.511 Å, c = 9.611 Å, β = 119.55 °
Li ×4 at 0.1889 0.0000 0.7604; neighbours 4 O at 1.85–2.07 Å
Eu ×2 at 0.0000 0.5000 0.5000; neighbours 8 O at 2.74–2.83 Å
Eu ×4 at 0.6101 0.0000 0.9370; neighbours 7 O at 2.25–2.46 Å
Eu ×4 at 0.6642 0.5000 0.3139; neighbours 7 O at 2.22–2.52 Å
O ×4 at 0.5415 0.5000 0.7409; neighbours 1 Li at 1.88 Å, 5 Eu at 2.40–2.74 Å
O ×4 at 0.7360 0.5000 0.1186; neighbours 2 Li at 2.07 Å, 4 Eu at 2.36–2.49 Å
O ×4 at 0.8151 0.0000 0.4349; neighbours 1 Li at 1.85 Å, 5 Eu at 2.29–2.83 Å
O ×4 at 0.5821 0.0000 0.1559; neighbours 4 Eu at 2.22–2.31 Å
Volume 195.2 Å³ per formula unit, formation energy -4534 kJ/mol

LiEuS2O8
Space group P-4n2 (No. 118), 24 atoms in the conventional cell
Cell: a = 7.527 Å, c = 6.003 Å
Li ×2 at 0.0000 0.5000 0.2500; neighbours 4 O at 1.86 Å
Eu ×2 at 0.0000 0.5000 0.7500; neighbours 8 O at 2.40–2.45 Å
S ×4 at 0.7216 0.7784 0.7500; neighbours 4 O at 1.46–1.49 Å
O ×8 at 0.9034 0.7961 0.8331; neighbours 1 S at 1.46 Å, 1 Eu at 2.40 Å
O ×8 at 0.5913 0.8205 0.9296; neighbours 1 S at 1.49 Å, 1 Li at 1.86 Å, 1 Eu at 2.45 Å
Volume 170.1 Å³ per formula unit, formation energy -2433 kJ/mol

Li2EuSiO4
Space group P3_121 (No. 152), 24 atoms in the conventional cell
Cell: a = 4.992 Å, c = 12.390 Å
Li ×6 at 0.4068 0.0711 0.0792; neighbours 4 O at 1.93–2.00 Å
Eu ×3 at 0.0000 0.4159 0.1667; neighbours 8 O at 2.55–2.64 Å
Si ×3 at 0.7205 0.7205 0.0000; neighbours 4 O at 1.63 Å
O ×6 at 0.2410 0.3076 0.3299; neighbours 1 Si at 1.64 Å, 2 Li at 1.93–2.00 Å, 2 Eu at 2.55–2.63 Å
O ×6 at 0.5476 0.5122 0.1066; neighbours 1 Si at 1.63 Å, 2 Li at 1.95–1.98 Å, 2 Eu at 2.64 Å
Volume 89.1 Å³ per formula unit, formation energy -2318 kJ/mol